Relaxed crystal structure (calculated, ±3 kJ/mol per atom)

Fe6OF11
Space group Cm (No. 8), 36 atoms in the conventional cell
Cell: a = 6.579 Å, b = 6.646 Å, c = 9.712 Å, β = 90.27 °
Fe ×2 at 0.5094 0.5000 0.3406; neighbours 5 F at 2.00–2.24 Å, 1 O at 2.02 Å
Fe ×2 at 0.5147 0.5000 0.6538; neighbours 1 O at 1.80 Å, 5 F at 1.97–2.11 Å
Fe ×2 at 0.5013 0.5000 0.9979; neighbours 6 F at 1.99–2.13 Å
Fe ×2 at 0.9783 0.5000 0.5013; neighbours 1 O at 1.92 Å, 5 F at 2.04–2.15 Å
Fe ×2 at 0.0041 0.5000 0.1678; neighbours 6 F at 1.99–2.13 Å
Fe ×2 at 0.0058 0.5000 0.8324; neighbours 6 F at 2.01–2.08 Å
O ×2 at 0.6876 0.5000 0.5108; neighbours 3 Fe at 1.80–2.02 Å
F ×2 at 0.6971 0.5000 0.8236; neighbours 3 Fe at 2.03–2.13 Å
F ×2 at 0.7016 0.5000 0.1649; neighbours 3 Fe at 1.99–2.13 Å
F ×4 at 0.9989 0.6996 0.3328; neighbours 3 Fe at 2.00–2.11 Å
F ×4 at 0.9954 0.7053 0.6723; neighbours 3 Fe at 1.97–2.15 Å
F ×4 at 0.0035 0.7000 0.9970; neighbours 3 Fe at 1.99–2.13 Å
F ×2 at 0.2877 0.5000 0.5147; neighbours 3 Fe at 2.01–2.24 Å
F ×2 at 0.3063 0.5000 0.1669; neighbours 3 Fe at 1.99–2.15 Å
F ×2 at 0.3104 0.5000 0.8211; neighbours 3 Fe at 2.01–2.12 Å
Volume 212.3 Å³ per formula unit, formation energy -4137 kJ/mol

Relaxed crystal structure (±0.05 eV per atom)

### SmNiC2
Space group Amm2 (No. 38), 8 atoms in the conventional cell
Cell: a = 3.679 Å, b = 4.519 Å, c = 6.060 Å
Sm ×2 at 0.5000 0.0000 0.9996; neighbours 8 C at 2.68–2.70 Å, 6 Ni at 2.99 Å, 8 Sm at 3.68–4.52 Å
Ni ×2 at 0.0000 0.0000 0.6113; neighbours 4 C at 1.96–1.99 Å, 6 Sm at 2.99 Å
C ×4 at 0.0000 0.8494 0.3020; neighbours 1 C at 1.36 Å, 2 Ni at 1.96–1.99 Å, 4 Sm at 2.68–2.70 Å
Volume 50.4 Å³ per formula unit, formation energy -1.53 eV per formula unit